## Relaxed crystal structures (calculated, ±0.05 eV/atom)

BaSrN
Space group R3m (No. 160), 9 atoms in the conventional cell
Cell: a = 3.913 Å, c = 21.629 Å
Ba ×3 at 0.6667 0.3333 0.5996; neighbours 3 N at 2.71 Å
Sr ×3 at 0.3333 0.6667 0.3985; neighbours 3 N at 2.64 Å
N ×3 at 0.6667 0.3333 0.3352; neighbours 3 Sr at 2.64 Å, 3 Ba at 2.71 Å
Volume 95.6 Å³ per formula unit, formation energy -0.553 eV/atom

---

Mg6YSn
Space group Amm2 (No. 38), 16 atoms in the conventional cell
Cell: a = 5.175 Å, b = 6.250 Å, c = 11.675 Å
Y ×2 at 0.5000 0.0000 0.1755; neighbours 2 Sn at 3.13 Å, 10 Mg at 3.21–3.34 Å
Mg ×4 at 0.5000 0.2506 0.4222; neighbours 8 Mg at 3.12–3.22 Å, 2 Sn at 3.25–3.37 Å, 2 Y at 3.28–3.34 Å
Mg ×4 at 0.0000 0.7535 0.0743; neighbours 8 Mg at 3.08–3.44 Å, 2 Sn at 3.22 Å, 2 Y at 3.24 Å
Mg ×2 at 0.0000 0.0000 0.3380; neighbours 10 Mg at 3.13–3.44 Å, 2 Y at 3.21 Å
Mg ×2 at 0.0000 0.5000 0.3265; neighbours 10 Mg at 3.13–3.34 Å, 2 Sn at 3.19 Å
Sn ×2 at 0.5000 0.5000 0.1663; neighbours 2 Y at 3.13 Å, 10 Mg at 3.19–3.37 Å
Volume 188.8 Å³ per formula unit, formation energy -0.134 eV/atom

---

## Relaxed crystal structure (±1.2 kcal/mol per atom)

TiPt3
Space group P6_3/mmc (No. 194), 16 atoms in the conventional cell
Cell: a = 5.507 Å, c = 9.006 Å
Ti ×2; neighbours 12 Pt at 2.75 Å, 6 Ti at 3.90 Å
Ti ×2; neighbours 12 Pt at 2.75 Å, 6 Ti at 3.90 Å
Pt ×6; neighbours 8 Pt at 2.75 Å, 4 Ti at 2.75 Å
Pt ×6; neighbours 8 Pt at 2.75 Å, 4 Ti at 2.75 Å
Volume 59.1 Å³ per formula unit, formation energy -78 kcal/mol
Same arrangement of atoms: TiNi3, ZrPt3, TiPd3, NpPt3